## Crystal structures (computed, ±0.03 eV per atom)

### Na6Sn2B4SO16
Space group Fd-3 (No. 203), 232 atoms in the conventional cell, origin choice 2
Cell: a = 13.980 Å
Na ×48 at 0.0892 0.8750 0.8750; neighbours 6 O at 2.36–2.46 Å
Sn ×16 at 0.0000 0.2500 0.7500; neighbours 6 O at 2.04 Å
B ×32 at 0.2845 0.4655 0.4655; neighbours 3 O at 1.37 Å
S ×8 at 0.8750 0.8750 0.8750; neighbours 4 O at 1.48 Å
O ×96 at 0.1083 0.7294 0.9711; neighbours 1 B at 1.37 Å, 1 Sn at 2.04 Å, 2 Na at 2.36–2.45 Å
O ×32 at 0.3139 0.8139 0.4361; neighbours 1 S at 1.48 Å, 3 Na at 2.46 Å
Volume 341.5 Å³ per formula unit, formation energy -67.43 eV per formula unit

---

### Na3BSiSbO7
Space group P2_1/m (No. 11), 26 atoms in the conventional cell
Cell: a = 5.194 Å, b = 6.696 Å, c = 9.140 Å, β = 91.05 °
Na ×2 at 0.2299 0.2500 0.4285; neighbours 6 O at 2.44–2.67 Å
Na ×4 at 0.7453 0.0093 0.2510; neighbours 7 O at 2.22–2.93 Å
Si ×2 at 0.2859 0.2500 0.0842; neighbours 4 O at 1.63 Å
B ×2 at 0.2729 0.7500 0.4375; neighbours 3 O at 1.33–1.41 Å, 1 Sb at 2.57 Å
Sb ×2 at 0.2200 0.7500 0.1570; neighbours 6 O at 2.04–2.28 Å, 1 B at 2.57 Å
O ×2 at 0.7150 0.2500 0.4175; neighbours 1 B at 1.33 Å, 4 Na at 2.22–2.67 Å
O ×2 at 0.0402 0.7500 0.3554; neighbours 1 B at 1.41 Å, 1 Sb at 2.06 Å, 3 Na at 2.44–2.49 Å
O ×2 at 0.4857 0.7500 0.3461; neighbours 1 B at 1.40 Å, 1 Sb at 2.19 Å, 3 Na at 2.37–2.51 Å
O ×4 at 0.1954 0.0595 0.1826; neighbours 1 Si at 1.63 Å, 1 Sb at 2.09 Å, 3 Na at 2.45–2.93 Å
O ×2 at 0.5976 0.2500 0.0678; neighbours 1 Si at 1.63 Å, 1 Sb at 2.28 Å, 2 Na at 2.44 Å
O ×2 at 0.8495 0.7500 0.0786; neighbours 1 Si at 1.63 Å, 1 Sb at 2.04 Å, 2 Na at 2.41 Å
Volume 158.9 Å³ per formula unit, formation energy -29.60 eV per formula unit

---

### Na2BSiSbO7
Space group P2_1/m (No. 11), 24 atoms in the conventional cell
Cell: a = 5.317 Å, b = 6.522 Å, c = 9.428 Å, β = 94.19 °
Na ×4 at 0.7409 0.9994 0.3080; neighbours 5 O at 2.16–2.72 Å
Si ×2 at 0.2322 0.7500 0.0635; neighbours 4 O at 1.61–1.64 Å
B ×2 at 0.2236 0.2500 0.4112; neighbours 3 O at 1.30–1.45 Å, 1 Sb at 2.49 Å
Sb ×2 at 0.2883 0.2500 0.1523; neighbours 6 O at 1.94–1.99 Å, 1 B at 2.49 Å
O ×2 at 0.8192 0.7500 0.4553; neighbours 1 B at 1.30 Å, 2 Na at 2.16 Å
O ×2 at 0.4577 0.2500 0.3475; neighbours 1 B at 1.42 Å, 1 Sb at 1.99 Å, 2 Na at 2.27 Å
O ×2 at 0.0333 0.2500 0.2934; neighbours 1 B at 1.45 Å, 1 Sb at 1.97 Å, 2 Na at 2.27 Å
O ×4 at 0.3094 0.9488 0.1591; neighbours 1 Si at 1.61 Å, 1 Sb at 1.97 Å, 1 Na at 2.62 Å
O ×2 at 0.6232 0.2500 0.0821; neighbours 1 Si at 1.62 Å, 1 Sb at 1.94 Å, 2 Na at 2.72 Å
O ×2 at 0.9261 0.7500 0.0231; neighbours 1 Si at 1.64 Å, 1 Sb at 1.94 Å
Volume 163.0 Å³ per formula unit, formation energy -28.21 eV per formula unit


### Na3ScB2O6
Space group P2_1/c (No. 14), 24 atoms in the conventional cell
Cell: a = 5.045 Å, b = 8.984 Å, c = 6.923 Å, β = 123.18 °
Na ×2 at 0.0000 0.5000 0.5000; neighbours 6 O at 2.34–2.44 Å
Na ×4 at 0.7355 0.8325 0.2335; neighbours 9 O at 2.45–3.00 Å
Sc ×2 at 0.5000 0.5000 0.0000; neighbours 6 O at 2.07–2.12 Å
B ×4 at 0.2246 0.6697 0.2372; neighbours 3 O at 1.37 Å
O ×4 at 0.4763 0.5846 0.2761; neighbours 1 B at 1.38 Å, 1 Sc at 2.12 Å, 4 Na at 2.34–2.79 Å
O ×4 at 0.9322 0.6077 0.1520; neighbours 1 B at 1.37 Å, 1 Sc at 2.07 Å, 4 Na at 2.44–2.85 Å
O ×4 at 0.2637 0.8195 0.2873; neighbours 1 B at 1.38 Å, 1 Sc at 2.07 Å, 4 Na at 2.34–3.00 Å
Volume 131.3 Å³ per formula unit, formation energy -33.41 eV per formula unit

### NaB3SeO7
Space group P2_1/c (No. 14), 48 atoms in the conventional cell
Cell: a = 4.452 Å, b = 15.762 Å, c = 8.619 Å, β = 98.66 °
Na ×4 at 0.6743 0.6083 0.9574; neighbours 8 O at 2.36–2.97 Å
B ×4 at 0.3253 0.5945 0.2532; neighbours 4 O at 1.45–1.49 Å
B ×4 at 0.5151 0.7393 0.2293; neighbours 3 O at 1.34–1.39 Å
B ×4 at 0.5175 0.6811 0.4842; neighbours 3 O at 1.35–1.38 Å
Se ×4 at 0.8416 0.4880 0.2826; neighbours 3 O at 1.62–1.76 Å
O ×4 at 0.4730 0.5165 0.2034; neighbours 1 B at 1.49 Å, 1 Se at 1.74 Å, 2 Na at 2.44–2.82 Å
O ×4 at 0.9961 0.5798 0.2106; neighbours 1 B at 1.47 Å, 1 Se at 1.76 Å, 1 Na at 2.46 Å
O ×4 at 0.8839 0.4137 0.1572; neighbours 1 Se at 1.62 Å, 2 Na at 2.36–2.56 Å
O ×4 at 0.3974 0.6672 0.1623; neighbours 2 B at 1.34–1.45 Å, 1 Na at 2.48 Å
O ×4 at 0.5625 0.8099 0.1442; neighbours 2 B at 1.37 Å, 1 Na at 2.97 Å
O ×4 at 0.5870 0.7475 0.3908; neighbours 2 B at 1.38 Å, 1 Na at 2.36 Å
O ×4 at 0.4116 0.6066 0.4217; neighbours 2 B at 1.35–1.46 Å
Volume 149.5 Å³ per formula unit, formation energy -26.81 eV per formula unit

### NaBSiO4
Space group P2_1/c (No. 14), 84 atoms in the conventional cell
Cell: a = 7.942 Å, b = 7.659 Å, c = 15.982 Å, β = 119.71 °
Na ×4 at 0.9973 0.4873 0.7506; neighbours 12 O at 2.50–3.02 Å
Na ×4 at 0.6417 0.0312 0.9119; neighbours 6 O at 2.29–2.59 Å
Na ×4 at 0.2949 0.9637 0.5674; neighbours 7 O at 2.25–3.00 Å
Si ×4 at 0.6825 0.7097 0.7623; neighbours 4 O at 1.61 Å
Si ×4 at 0.6614 0.2041 0.5932; neighbours 4 O at 1.61 Å
Si ×4 at 0.9736 0.7972 0.0814; neighbours 4 O at 1.61 Å
B ×4 at 0.9804 0.1724 0.0812; neighbours 4 O at 1.47 Å
B ×4 at 0.3176 0.6709 0.2392; neighbours 4 O at 1.47–1.48 Å
B ×4 at 0.6574 0.8270 0.5908; neighbours 4 O at 1.46–1.48 Å
O ×4 at 0.3950 0.8317 0.8436; neighbours 1 B at 1.47 Å, 1 Si at 1.62 Å, 2 Na at 2.29–2.96 Å
O ×4 at 0.8888 0.2208 0.6236; neighbours 1 B at 1.47 Å, 1 Si at 1.63 Å, 3 Na at 2.50–3.00 Å
O ×4 at 0.4542 0.7534 0.7127; neighbours 1 B at 1.47 Å, 1 Si at 1.61 Å, 2 Na at 2.44–2.58 Å
O ×4 at 0.5310 0.2493 0.9794; neighbours 1 B at 1.48 Å, 1 Si at 1.63 Å, 2 Na at 2.38–2.49 Å
O ×4 at 0.2724 0.0094 0.7008; neighbours 1 B at 1.48 Å, 1 Si at 1.62 Å, 2 Na at 2.25–2.62 Å
O ×4 at 0.6234 0.4944 0.1136; neighbours 1 B at 1.47 Å, 1 Si at 1.61 Å, 2 Na at 2.35–2.71 Å
O ×4 at 0.8091 0.6652 0.3545; neighbours 1 B at 1.47 Å, 1 Si at 1.62 Å, 2 Na at 2.47–3.02 Å
O ×4 at 0.1033 0.0040 0.9330; neighbours 1 B at 1.47 Å, 1 Si at 1.61 Å, 2 Na at 2.31–2.63 Å
O ×4 at 0.0674 0.7547 0.0137; neighbours 1 B at 1.48 Å, 1 Si at 1.62 Å, 2 Na at 2.29–2.59 Å
O ×4 at 0.2109 0.3303 0.9490; neighbours 1 B at 1.47 Å, 1 Si at 1.62 Å, 2 Na at 2.29–3.01 Å
O ×4 at 0.2546 0.2733 0.3198; neighbours 1 B at 1.46 Å, 1 Si at 1.62 Å, 2 Na at 2.53–2.67 Å
O ×4 at 0.8646 0.2695 0.3066; neighbours 1 B at 1.47 Å, 1 Si at 1.62 Å, 2 Na at 2.55–2.59 Å
Volume 70.4 Å³ per formula unit, formation energy -20.08 eV per formula unit

### NaBSiO4
Space group P6_3 (No. 173), 42 atoms in the conventional cell
Cell: a = 7.999 Å, c = 7.655 Å
Na ×2 at 0.0000 0.0000 0.7304; neighbours 12 O at 2.53–3.04 Å
Na ×2 at 0.6667 0.3333 0.7670; neighbours 6 O at 2.23–2.37 Å
Na ×2 at 0.3333 0.6667 0.6986; neighbours 6 O at 2.36–2.52 Å
Si ×6 at 0.6611 0.9778 0.0126; neighbours 4 O at 1.61 Å
B ×6 at 0.6800 0.6615 0.8928; neighbours 4 O at 1.46–1.48 Å
O ×6 at 0.4005 0.2100 0.3907; neighbours 1 B at 1.46 Å, 1 Si at 1.62 Å, 2 Na at 2.36–3.04 Å
O ×6 at 0.7264 0.6320 0.7130; neighbours 1 B at 1.47 Å, 1 Si at 1.61 Å, 2 Na at 2.23–2.65 Å
O ×6 at 0.2516 0.1123 0.9919; neighbours 1 B at 1.46 Å, 1 Si at 1.62 Å, 2 Na at 2.53–2.66 Å
O ×6 at 0.9264 0.4563 0.9675; neighbours 1 B at 1.48 Å, 1 Si at 1.62 Å, 2 Na at 2.37–2.52 Å
Volume 70.7 Å³ per formula unit, formation energy -20.01 eV per formula unit